## TlCaCl3 polymorphs (calculated, from a machine-learned potential, ±0.8 kcal/mol)

a) Cm, 152.9 Å³ per formula unit, energy above the lowest 4.9 kcal/mol; a = 7.623 Å, b = 7.510 Å, c = 5.343 Å, β = 91.5 °
   Ca (0.499, 0.000, 0.517): 6 Cl at 2.66–2.70 Å
   Tl (0.064, 0.000, 0.948): 3 Cl at 3.15 Å
   Cl (0.737, 0.741, 0.539): 2 Ca at 2.66–2.70 Å, 1 Tl at 3.15 Å
   Cl (0.476, 0.000, 0.020): 2 Ca at 2.66–2.70 Å, 1 Tl at 3.16 Å
b) Cmcm, 138.4 Å³ per formula unit, energy above the lowest 0.0 kcal/mol; a = 4.035 Å, b = 13.418 Å, c = 10.222 Å
   Ca (0.500, 0.500, 0.500): 6 Cl at 2.70–2.74 Å
   Tl (0.000, 0.258, 0.750): 8 Cl at 3.12–3.37 Å
   Cl (0.000, 0.367, 0.453): 2 Ca at 2.74 Å, 3 Tl at 3.34–3.37 Å
   Cl (0.500, 0.436, 0.750): 2 Ca at 2.70 Å, 2 Tl at 3.12 Å